## Relaxed crystal structures (calculated, ±0.03 eV per atom)

Li7NiO4F2
Space group P1 (No. 1), 56 atoms in the conventional cell
Cell: a = 5.647 Å, b = 9.588 Å, c = 9.678 Å, α = 86.06 °, β = 75.95 °, γ = 82.36 °
Li ×1 at 0.6822 0.0209 0.2113
Li ×1 at 0.1891 0.5186 0.2101
Li ×1 at 0.8960 0.7437 0.7522
Li ×1 at 0.3953 0.2475 0.7553
Li ×1 at 0.8523 0.7569 0.3892
Li ×1 at 0.3801 0.2630 0.3814
Li ×1 at 0.2390 0.9571 0.1440
Li ×1 at 0.7261 0.4588 0.1387
Li ×1 at 0.3770 0.0117 0.4503
Li ×1 at 0.8238 0.5168 0.4265
Li ×1 at 0.5660 0.7584 0.9733
Li ×1 at 0.0637 0.2599 0.9732
Li ×1 at 0.9796 0.9943 0.6615
Li ×1 at 0.5061 0.5040 0.6430
Li ×1 at 0.4532 0.2451 0.0775
Li ×1 at 0.9532 0.7463 0.0804
Li ×1 at 0.9045 0.9954 0.4203
Li ×1 at 0.1904 0.4852 0.5215
Li ×1 at 0.6032 0.9990 0.9176
Li ×1 at 0.0998 0.4986 0.9103
Li ×1 at 0.1029 0.2469 0.6191
Li ×1 at 0.5923 0.7610 0.6187
Li ×1 at 0.9507 0.2182 0.2732
Li ×1 at 0.4447 0.6982 0.2865
Li ×1 at 0.3848 0.9966 0.7401
Li ×1 at 0.8656 0.4902 0.7445
Li ×1 at 0.7595 0.2380 0.8578
Li ×1 at 0.2606 0.7495 0.8528
Ni ×1 at 0.5096 0.5053 0.9355
Ni ×1 at 0.2190 0.7522 0.5109
Ni ×1 at 0.0181 0.0049 0.9387
Ni ×1 at 0.7357 0.2499 0.5083
O ×1 at 0.1311 0.6279 0.3879
O ×1 at 0.6500 0.1284 0.3854
O ×1 at 0.6097 0.6443 0.7976
O ×1 at 0.1138 0.1446 0.8003
O ×1 at 0.7302 0.1085 0.0244
O ×1 at 0.2237 0.6105 0.0184
O ×1 at 0.9048 0.8374 0.5579
O ×1 at 0.4186 0.3311 0.5626
O ×1 at 0.8809 0.8496 0.9129
O ×1 at 0.3742 0.3497 0.9146
O ×1 at 0.0483 0.1541 0.4646
O ×1 at 0.5358 0.6612 0.4700
O ×1 at 0.3262 0.9114 0.9368
O ×1 at 0.8187 0.4105 0.9331
O ×1 at 0.8475 0.3929 0.5920
O ×1 at 0.3060 0.8832 0.6170
F ×1 at 0.4187 0.9129 0.2761
F ×1 at 0.9205 0.4137 0.2608
F ×1 at 0.1729 0.1510 0.1248
F ×1 at 0.6685 0.6547 0.1281
F ×1 at 0.4407 0.3736 0.2164
F ×1 at 0.9408 0.8835 0.2334
F ×1 at 0.6496 0.0959 0.7414
F ×1 at 0.1445 0.5774 0.7202
Volume 125.9 Å³ per formula unit, formation energy -30.05 eV per formula unit

Li5MnSi2O8
Space group C2 (No. 5), 32 atoms in the conventional cell
Cell: a = 7.129 Å, b = 7.437 Å, c = 6.223 Å, β = 91.97 °
Li ×2 at 0.5000 0.1948 0.5000
Li ×2 at 0.5000 0.8298 0.0000
Li ×2 at 0.5000 0.1827 0.0000
Li ×4 at 0.1860 0.9913 0.2451
Mn ×2 at 0.5000 0.8211 0.5000
Si ×4 at 0.1724 0.9925 0.7623
O ×4 at 0.3108 0.9962 0.5524
O ×4 at 0.2986 0.0037 0.9782
O ×4 at 0.4702 0.6740 0.2612
O ×4 at 0.4715 0.3281 0.2515
Volume 164.9 Å³ per formula unit, formation energy -41.80 eV per formula unit

K8Al2O7
Space group P2_1/c (No. 14), 68 atoms in the conventional cell
Cell: a = 9.378 Å, b = 12.071 Å, c = 10.910 Å, β = 107.30 °
K ×4 at 0.8874 0.5281 0.5840
K ×4 at 0.9149 0.5422 0.8615
K ×4 at 0.9029 0.2613 0.9688
K ×4 at 0.7613 0.0619 0.7957
K ×4 at 0.7034 0.7533 0.9345
K ×4 at 0.5694 0.5358 0.6423
K ×4 at 0.6640 0.4849 0.9910
K ×4 at 0.4968 0.7699 0.6338
Al ×4 at 0.9100 0.8030 0.7352
Al ×4 at 0.7114 0.2961 0.6612
O ×4 at 0.8844 0.8893 0.5967
O ×4 at 0.9016 0.2379 0.7178
O ×4 at 0.8960 0.8792 0.8703
O ×4 at 0.7769 0.6924 0.6978
O ×4 at 0.6916 0.3813 0.7895
O ×4 at 0.5830 0.1800 0.6250
O ×4 at 0.6813 0.1222 0.0188
Volume 294.8 Å³ per formula unit, formation energy -34.87 eV per formula unit

Dy2TiO5
Space group P1 (No. 1), 64 atoms in the conventional cell
Cell: a = 7.162 Å, b = 7.278 Å, c = 17.665 Å, α = 87.51 °, β = 86.85 °, γ = 61.33 °
Dy: neighbours 6 to 8 O at 2.12–3.11 Å
Ti: neighbours 5 to 6 O at 1.78–2.34 Å
O: neighbours 1 to 4 Dy at 2.12–3.11 Å, 0 to 2 Ti at 1.78–2.34 Å
Volume 100.8 Å³ per formula unit, formation energy -29.17 eV per formula unit

Zn4Te3O
Space group Cm (No. 8), 16 atoms in the conventional cell
Cell: a = 7.627 Å, b = 3.938 Å, c = 13.707 Å, β = 106.04 °
Zn ×2 at 0.0916 0.0000 0.0304
Zn ×2 at 0.8055 0.5000 0.7599
Zn ×2 at 0.4809 0.0000 0.4886
Zn ×2 at 0.1713 0.5000 0.2161
Te ×2 at 0.5216 0.5000 0.8328
Te ×2 at 0.6991 0.5000 0.5618
Te ×2 at 0.3893 0.0000 0.2907
O ×2 at 0.0998 0.5000 0.0698
Volume 197.9 Å³ per formula unit, formation energy -5.53 eV per formula unit

Cu3PrRu4O12
Space group Im-3 (No. 204), 40 atoms in the conventional cell
Cell: a = 7.428 Å
Pr ×2 at 0.5000 0.5000 0.5000
Cu ×6 at 0.0000 0.5000 0.0000
Ru ×8 at 0.2500 0.7500 0.2500
O ×24 at 0.0000 0.8276 0.3047
Volume 204.9 Å³ per formula unit, formation energy -26.50 eV per formula unit
Same arrangement of atoms: Cu3PrMn4O12, Cu3TmMn4O12, Cu3YMo4O12, Zn3Ti4SnO12

MgFe2Sb4O12
Space group P-4 (No. 81), 19 atoms in the conventional cell
Cell: a = 4.747 Å, c = 10.624 Å
Mg ×1 at 0.0000 0.0000 0.5000
Fe ×2 at 0.5000 0.0000 0.7611
Sb ×2 at 0.5000 0.0000 0.0629
Sb ×2 at 0.0000 0.5000 0.6499
O ×4 at 0.7916 0.3288 0.7936
O ×4 at 0.8065 0.2982 0.0717
O ×4 at 0.7395 0.8532 0.6367
Volume 239.3 Å³ per formula unit, formation energy -30.17 eV per formula unit

Rb2Cr4O13
Space group P2_1/c (No. 14), 76 atoms in the conventional cell
Cell: a = 17.292 Å, b = 7.620 Å, c = 9.431 Å, β = 92.23 °
Rb ×4 at 0.0679 0.3373 0.8192
Rb ×4 at 0.4269 0.6432 0.1899
Cr ×4 at 0.2517 0.8641 0.3222
Cr ×4 at 0.0889 0.6852 0.4444
Cr ×4 at 0.5818 0.6940 0.4666
Cr ×4 at 0.2459 0.3113 0.5922
O ×4 at 0.0155 0.8159 0.4253
O ×4 at 0.2413 0.4176 0.7579
O ×4 at 0.9088 0.4011 0.3993
O ×4 at 0.1728 0.1850 0.5751
O ×4 at 0.4139 0.1615 0.8648
O ×4 at 0.4238 0.0118 0.1200
O ×4 at 0.7564 0.9528 0.0310
O ×4 at 0.5092 0.6804 0.9246
O ×4 at 0.9171 0.0371 0.1770
O ×4 at 0.7441 0.2683 0.8064
O ×4 at 0.1746 0.6774 0.9238
O ×4 at 0.3294 0.1904 0.5829
O ×4 at 0.6692 0.1505 0.5865
Volume 310.4 Å³ per formula unit, formation energy -33.68 eV per formula unit

* * *

## Reactions of CaO with oxides of group 14 (±0.08 eV)

{"element": "C", "reaction": "CO2 + CaO ⟶ CaCO3", "energy per formula unit of product (eV)": "-1.64", "change in volume (%)": "-11.9"}
{"element": "Si", "reaction": "SiO2 + CaO ⟶ CaSiO3", "energy per formula unit of product (eV)": "-0.93", "change in volume (%)": "1.7"}
{"element": "Ge", "reaction": "GeO2 + CaO ⟶ CaGeO3", "energy per formula unit of product (eV)": "-0.82", "change in volume (%)": "9.0"}
{"element": "Sn", "reaction": "SnO2 + CaO ⟶ CaSnO3", "energy per formula unit of product (eV)": "-0.50", "change in volume (%)": "-3.3"}
{"element": "Pb", "reaction": "PbO2 + CaO ⟶ CaPbO3", "energy per formula unit of product (eV)": "-0.48", "change in volume (%)": "-0.6"}